Crystal structure (computed, ±0.03 eV/atom)

### Na4Ga3Si3ClO12
Space group P-43n (No. 218), 46 atoms in the conventional cell
Cell: a = 8.912 Å
Na ×8 at 0.6728 0.3272 0.3272; neighbours 3 O at 2.29 Å, 1 Cl at 2.67 Å
Ga ×6 at 0.5000 0.2500 0.0000; neighbours 4 O at 1.82 Å
Si ×6 at 0.2500 0.5000 0.0000; neighbours 4 O at 1.62 Å
Cl ×2 at 0.0000 0.0000 0.0000; neighbours 4 Na at 2.67 Å
O ×24 at 0.8494 0.4261 0.8664; neighbours 1 Si at 1.62 Å, 1 Ga at 1.82 Å, 1 Na at 2.29 Å
Volume 353.9 Å³ per formula unit, formation energy -2.648 eV/atom